# Crystal structure (calculated, machine-learned potential, ±3 kJ/mol per atom)

Ba2TiO4
Space group Pna2_1 (No. 33), 84 atoms in the conventional cell
Cell: a = 22.895 Å, b = 10.511 Å, c = 6.082 Å
Ba ×4 at 0.6110 0.5774 0.2342
Ba ×4 at 0.6650 0.2007 0.2656
Ba ×4 at 0.0541 0.4265 0.7166
Ba ×4 at 0.2191 0.0749 0.7620
Ba ×4 at 0.0020 0.7989 0.7108
Ba ×4 at 0.6692 0.8015 0.7483
Ti ×4 at 0.4280 0.5849 0.2435
Ti ×4 at 0.4050 0.0859 0.7205
Ti ×4 at 0.2596 0.9136 0.2525
O ×4 at 0.0753 0.6478 0.4895
O ×4 at 0.7519 0.2039 0.9674
O ×4 at 0.0805 0.2020 0.5257
O ×4 at 0.8894 0.0623 0.1767
O ×4 at 0.0550 0.4363 0.1817
O ×4 at 0.8353 0.5622 0.1851
O ×4 at 0.5024 0.5531 0.3233
O ×4 at 0.7264 0.6410 0.9982
O ×4 at 0.2222 0.0632 0.3167
O ×4 at 0.1067 0.1437 0.9929
O ×4 at 0.0724 0.6993 0.0133
O ×4 at 0.8285 0.4435 0.6835
Volume 122.0 Å³ per formula unit, formation energy -2238 kJ/mol


### Ba4Ti12O27
Space group P1 (No. 1), 86 atoms in the conventional cell
Cell: a = 9.895 Å, b = 11.381 Å, c = 11.404 Å, α = 119.79 °, β = 90.15 °, γ = 106.59 °
Ba: neighbours 11 to 12 O at 2.67–3.23 Å
Ti: neighbours 6 O at 1.76–2.61 Å, 0 to 3 Ti at 2.81–2.88 Å
O: neighbours 2 to 4 Ti at 1.76–2.61 Å, 0 to 4 Ba at 2.67–3.23 Å
Volume 526.0 Å³ per formula unit, formation energy -13953 kJ/mol